Relaxed crystal structures (computed, machine-learned potential, ±0.05 eV/atom)

Pd5InSe
Space group P4/mmm (No. 123), 7 atoms in the conventional cell
Cell: a = 4.005 Å, c = 6.962 Å
In ×1 at 0.5000 0.5000 0.0000
Pd ×1 at 0.0000 0.0000 0.0000
Pd ×4 at 0.5000 0.0000 0.7195
Se ×1 at 0.0000 0.0000 0.5000
Volume 111.7 Å³ per formula unit, formation energy -0.455 eV/atom
Same arrangement of atoms: TlPd5Se, CdPd5Se

Li2CrO2
Space group Immm (No. 71), 10 atoms in the conventional cell
Cell: a = 2.902 Å, b = 3.602 Å, c = 9.587 Å
Li ×4 at 0.0000 0.5000 0.7169
Cr ×2 at 0.5000 0.0000 0.5000
O ×4 at 0.5000 0.5000 0.8557
Volume 50.1 Å³ per formula unit, formation energy -2.036 eV/atom

BaNdCrSnO6
Space group F-43m (No. 216), 40 atoms in the conventional cell
Cell: a = 7.944 Å
Ba ×4 at 0.7500 0.2500 0.2500
Nd ×4 at 0.7500 0.7500 0.2500
Cr ×4 at 0.5000 0.5000 0.0000
Sn ×4 at 0.5000 0.0000 0.0000
O ×24 at 0.7465 0.0000 0.5000
Volume 125.3 Å³ per formula unit, formation energy -2.736 eV/atom
Same arrangement of atoms: SrCaEuBiO6, KTbEuGeO6, KSmEuSbO6, SrCaCeTiO6

GaAs
Space group P4/mmm (No. 123), 2 atoms in the conventional cell
Cell: a = 2.678 Å, c = 5.369 Å
Ga ×1 at 0.5000 0.5000 0.5000
As ×1 at 0.5000 0.5000 0.0000
Volume 38.5 Å³ per formula unit, formation energy 0.072 eV/atom
Same arrangement of atoms: AlAs

---

Relaxed crystal structures (±5 kJ/mol per atom)

MgAl8Fe3H16Si8O40
Space group C2 (No. 5), 152 atoms in the conventional cell
Cell: a = 13.746 Å, b = 20.045 Å, c = 5.089 Å, β = 90.05 °
Mg ×2 at 0.0000 0.1245 0.5000; neighbours 6 O at 2.01–2.21 Å
Al ×2 at 0.0000 0.4611 0.0000; neighbours 6 O at 1.84–1.95 Å
Al ×2 at 0.0000 0.9622 0.5000; neighbours 6 O at 1.85–1.95 Å
Al ×2 at 0.0000 0.5387 0.5000; neighbours 6 O at 1.84–1.95 Å
Al ×2 at 0.0000 0.0396 0.0000; neighbours 6 O at 1.85–1.95 Å
Al ×4 at 0.8089 0.2494 0.5008; neighbours 6 O at 1.85–1.98 Å
Al ×4 at 0.1918 0.7501 0.0001; neighbours 6 O at 1.85–1.96 Å
Fe ×2 at 0.0000 0.3740 0.5000; neighbours 6 O at 2.03–2.25 Å
Fe ×2 at 0.0000 0.8745 0.0000; neighbours 6 O at 2.03–2.27 Å
Fe ×2 at 0.0000 0.6259 0.0000; neighbours 6 O at 2.02–2.26 Å
Si ×4 at 0.8064 0.3799 0.8314; neighbours 4 O at 1.60–1.63 Å
Si ×4 at 0.6937 0.3801 0.3315; neighbours 4 O at 1.60–1.63 Å
Si ×4 at 0.8057 0.6198 0.3316; neighbours 4 O at 1.60–1.63 Å
Si ×4 at 0.6930 0.6202 0.8311; neighbours 4 O at 1.60–1.63 Å
H ×4 at 0.8627 0.4614 0.3299; neighbours 1 O at 0.96 Å
H ×4 at 0.6374 0.4620 0.8307; neighbours 1 O at 0.96 Å
H ×4 at 0.8626 0.5382 0.8281; neighbours 1 O at 0.96 Å
H ×4 at 0.6373 0.5388 0.3277; neighbours 1 O at 0.96 Å
H ×4 at 0.0937 0.3024 0.8206; neighbours 1 O at 0.96 Å
H ×4 at 0.9061 0.8030 0.3216; neighbours 1 O at 0.96 Å
H ×4 at 0.0943 0.6969 0.3213; neighbours 1 O at 0.96 Å
H ×4 at 0.9072 0.1960 0.8160; neighbours 1 O at 0.96 Å
O ×4 at 0.8988 0.3089 0.3654; neighbours 1 H at 0.96 Å, 1 Al at 1.85 Å, 1 Fe at 2.03 Å
O ×4 at 0.1014 0.8095 0.8645; neighbours 1 H at 0.96 Å, 1 Al at 1.85 Å, 1 Fe at 2.03 Å
O ×4 at 0.8987 0.6908 0.8651; neighbours 1 H at 0.96 Å, 1 Al at 1.85 Å, 1 Fe at 2.02 Å
O ×4 at 0.1010 0.1887 0.3693; neighbours 1 H at 0.96 Å, 1 Al at 1.86 Å, 1 Mg at 2.01 Å
O ×4 at 0.7948 0.2996 0.8185; neighbours 1 Si at 1.62 Å, 2 Al at 1.91–1.96 Å
O ×4 at 0.7053 0.2999 0.3188; neighbours 1 Si at 1.62 Å, 2 Al at 1.91–1.98 Å
O ×4 at 0.7943 0.7000 0.3186; neighbours 1 Si at 1.62 Å, 2 Al at 1.92–1.96 Å
O ×4 at 0.7059 0.7003 0.8189; neighbours 1 Si at 1.62 Å, 2 Al at 1.91–1.95 Å
O ×4 at 0.9324 0.4662 0.3233; neighbours 1 H at 0.96 Å, 2 Al at 1.89–1.95 Å, 1 Fe at 2.25 Å
O ×4 at 0.5678 0.4672 0.8235; neighbours 1 H at 0.96 Å, 2 Al at 1.89–1.95 Å, 1 Fe at 2.27 Å
O ×4 at 0.9323 0.5337 0.8232; neighbours 1 H at 0.96 Å, 2 Al at 1.89–1.95 Å, 1 Fe at 2.26 Å
O ×4 at 0.5675 0.5353 0.3232; neighbours 1 H at 0.96 Å, 2 Al at 1.89–1.95 Å, 1 Mg at 2.21 Å
O ×4 at 0.7534 0.4130 0.5758; neighbours 2 Si at 1.63 Å
O ×4 at 0.7469 0.4129 0.0755; neighbours 2 Si at 1.63 Å
O ×4 at 0.7512 0.5869 0.0773; neighbours 2 Si at 1.63 Å
O ×4 at 0.7471 0.5869 0.5776; neighbours 2 Si at 1.63 Å
O ×4 at 0.9190 0.3991 0.8467; neighbours 1 Si at 1.60 Å, 1 Al at 1.84 Å, 1 Fe at 2.15 Å
O ×4 at 0.0813 0.9002 0.3463; neighbours 1 Si at 1.60 Å, 1 Al at 1.85 Å, 1 Fe at 2.15 Å
O ×4 at 0.9184 0.6005 0.3457; neighbours 1 Si at 1.60 Å, 1 Al at 1.84 Å, 1 Fe at 2.15 Å
O ×4 at 0.0797 0.1021 0.8396; neighbours 1 Si at 1.60 Å, 1 Al at 1.85 Å, 1 Mg at 2.09 Å
Volume 701.1 Å³ per formula unit, formation energy -18379 kJ/mol

K2FeF5
Space group Pbam (No. 55), 64 atoms in the conventional cell
Cell: a = 7.259 Å, b = 22.874 Å, c = 5.647 Å
K ×4 at 0.6313 0.9170 0.0000; neighbours 11 F at 2.64–3.36 Å
K ×4 at 0.4474 0.6679 0.5000; neighbours 10 F at 2.63–2.98 Å
K ×4 at 0.8007 0.7376 0.0000; neighbours 10 F at 2.59–2.99 Å
K ×4 at 0.2301 0.9867 0.5000; neighbours 10 F at 2.60–2.98 Å
Fe ×4 at 0.0423 0.3443 0.5000; neighbours 6 F at 1.88–2.01 Å
Fe ×4 at 0.3825 0.4065 0.0000; neighbours 6 F at 1.88–2.00 Å
F ×8 at 0.7810 0.6269 0.7482; neighbours 2 Fe at 2.00 Å, 4 K at 2.91–3.08 Å
F ×8 at 0.0394 0.0674 0.7570; neighbours 1 Fe at 1.88 Å, 4 K at 2.72–2.78 Å
F ×8 at 0.6143 0.8193 0.2552; neighbours 1 Fe at 1.88 Å, 4 K at 2.66–2.99 Å
F ×4 at 0.8160 0.7248 0.5000; neighbours 1 Fe at 1.89 Å, 4 K at 2.63–2.98 Å
F ×4 at 0.9950 0.1698 0.0000; neighbours 1 Fe at 1.93 Å, 5 K at 2.59–3.36 Å
F ×4 at 0.4463 0.0774 0.5000; neighbours 1 Fe at 1.92 Å, 4 K at 2.60–2.88 Å
F ×4 at 0.2173 0.4708 0.0000; neighbours 1 Fe at 1.90 Å, 4 K at 2.64–2.87 Å
Volume 117.2 Å³ per formula unit, formation energy -2238 kJ/mol

Cs7Cd3Br13
Space group I4/mcm (No. 140), 92 atoms in the conventional cell
Cell: a = 17.710 Å, c = 11.096 Å
Cs ×16 at 0.2018 0.0000 0.7500; neighbours 9 Br at 3.57–3.83 Å
Cs ×8 at 0.7121 0.7879 0.0000; neighbours 8 Br at 3.42–3.63 Å
Cs ×4 at 0.5000 0.0000 0.7500; neighbours 12 Br at 3.95–4.42 Å
Cd ×8 at 0.6272 0.1272 0.0000; neighbours 4 Br at 2.55–2.57 Å
Cd ×4 at 0.0000 0.0000 0.5000; neighbours 6 Br at 2.77 Å
Br ×16 at 0.5147 0.1579 0.5000; neighbours 1 Cd at 2.57 Å, 5 Cs at 3.63–3.95 Å
Br ×16 at 0.3894 0.6107 0.5000; neighbours 1 Cd at 2.77 Å, 5 Cs at 3.62–3.76 Å
Br ×16 at 0.3246 0.1754 0.2971; neighbours 1 Cd at 2.55 Å, 5 Cs at 3.42–4.42 Å
Br ×4 at 0.5000 0.5000 0.2500; neighbours 2 Cd at 2.77 Å, 4 Cs at 3.57 Å
Volume 870.1 Å³ per formula unit, formation energy -3783 kJ/mol